Mixtures of solids and their lowest-energy products at 0 K (computed, from a machine-learned potential)

SiF4 + AlF3: no products of lower energy found
SmI3 + ZnI2: no products of lower energy found
8 PbO + 16 UO3 → Pb3U11O36 + 5 PbUO4   -527 ± 60 kJ/mol
IrCl3 + OsCl4: no products of lower energy found